## Crystal structure (computed, ±5 kJ/mol per atom)

### CaNi2Si
Space group P6_3/mmc (No. 194), 8 atoms in the conventional cell
Cell: a = 3.983 Å, c = 9.827 Å
Ca ×2 at 0.6667 0.3333 0.7500; neighbours 8 Ni at 2.85–3.09 Å, 6 Si at 3.37 Å, 6 Ca at 3.98 Å
Si ×2 at 0.0000 0.0000 0.5000; neighbours 6 Ni at 2.33 Å, 6 Ca at 3.37 Å
Ni ×4 at 0.6667 0.3333 0.4597; neighbours 3 Si at 2.33 Å, 3 Ni at 2.43 Å, 4 Ca at 2.85–3.09 Å
Volume 67.5 Å³ per formula unit, formation energy -193 kJ/mol

* * *

## Crystal structures

CaNiTe
Space group F-43m (No. 216), 12 atoms in the conventional cell
Cell: a = 6.612 Å
Ca ×4 at 0.2500 0.2500 0.2500; neighbours 4 Te at 2.86 Å, 6 Ni at 3.31 Å
Ni ×4 at 0.2500 0.7500 0.2500; neighbours 4 Te at 2.86 Å, 6 Ca at 3.31 Å
Te ×4 at 0.5000 0.5000 0.5000; neighbours 4 Ca at 2.86 Å, 4 Ni at 2.86 Å
Volume 72.3 Å³ per formula unit, formation energy -126 kJ/mol

Ca21Ni2Zn36
Space group Fd-3m (No. 227), 472 atoms in the conventional cell, origin choice 2
Cell: a = 21.574 Å
Ca ×32 at 0.4432 0.3068 0.8068
Ca ×96 at 0.6815 0.8783 0.0685
Ca ×32 at 0.5319 0.0319 0.2181
Ca ×8 at 0.6250 0.1250 0.1250
Zn ×96 at 0.1788 0.9757 0.0712
Zn ×96 at 0.2863 0.1105 0.7863
Zn ×96 at 0.6669 0.1669 0.9924
Ni ×16 at 0.0000 0.2500 0.7500
Volume 1255.2 Å³ per formula unit, formation energy -1371 kJ/mol